## Mixtures of solids and their lowest-energy products at 0 K (computed)

BF3 + HF: no products of lower energy found
HfO2 + Co: no products of lower energy found
4 Rh2Se3 + 3 GeSe → 6 RhSe2 + Rh2Ge3Se3   -196 ± 80 kJ/mol

* * *

GaF3 + CuF2: no products of lower energy found
FeI2 + LaI3: no products of lower energy found
ErN + Tm -> Er + TmN   -0.02 ± 0.3 eV
ScF3 + ZnF2: no products of lower energy found

* * *

Er2O3 + TcO2: no products of lower energy found
ZrBr4 + SnBr4: no products of lower energy found
ZnF2 + Sn: no products of lower energy found
AsF3 + Xe: no products of lower energy found
ReSe2 + CeSe2: no products of lower energy found
CaS + Eu ⟶ Ca + EuS   -0.03 ± 0.1 eV